Crystal structures (computed, ±6 kJ/mol per atom)

### LiVP4O12
Space group P2_1 (No. 4), 36 atoms in the conventional cell
Cell: a = 5.163 Å, b = 13.215 Å, c = 7.140 Å, β = 98.83 °
Li ×2 at 0.8473 0.0446 0.3760; neighbours 3 O at 1.81–2.07 Å
V ×2 at 0.9785 0.7195 0.9134; neighbours 6 O at 1.94–2.05 Å
P ×2 at 0.5310 0.3651 0.1196; neighbours 4 O at 1.48–1.58 Å
P ×2 at 0.3508 0.6879 0.3184; neighbours 4 O at 1.46–1.61 Å
P ×2 at 0.5152 0.5843 0.9961; neighbours 4 O at 1.49–1.57 Å
P ×2 at 0.7056 0.8320 0.5377; neighbours 4 O at 1.46–1.62 Å
O ×2 at 0.4539 0.1276 0.7970; neighbours 2 P at 1.57–1.61 Å
O ×2 at 0.5509 0.9697 0.9777; neighbours 2 P at 1.57 Å
O ×2 at 0.5042 0.7909 0.3638; neighbours 2 P at 1.58 Å
O ×2 at 0.8903 0.2142 0.8170; neighbours 1 P at 1.49 Å, 1 V at 1.94 Å
O ×2 at 0.1580 0.2432 0.3588; neighbours 1 P at 1.50 Å, 1 V at 1.99 Å
O ×2 at 0.8586 0.9132 0.4680; neighbours 1 P at 1.46 Å, 1 Li at 1.85 Å
O ×2 at 0.4931 0.3810 0.3326; neighbours 2 P at 1.58–1.62 Å
O ×2 at 0.8119 0.3457 0.1073; neighbours 1 P at 1.49 Å, 1 V at 2.01 Å
O ×2 at 0.2787 0.6245 0.8704; neighbours 1 P at 1.50 Å, 1 V at 2.05 Å, 1 Li at 2.07 Å
O ×2 at 0.3365 0.2917 0.0252; neighbours 1 P at 1.48 Å, 1 V at 1.99 Å
O ×2 at 0.3244 0.6312 0.4895; neighbours 1 P at 1.46 Å, 1 Li at 1.81 Å
O ×2 at 0.2279 0.0927 0.0745; neighbours 1 P at 1.49 Å, 1 V at 1.99 Å
Volume 240.7 Å³ per formula unit, formation energy -4321 kJ/mol

---

### TcN
Space group Pm-3m (No. 221), 6 atoms in the conventional cell
Cell: a = 4.011 Å
Tc ×3 at 0.0000 0.0000 0.5000; neighbours 4 N at 2.01 Å
N ×3 at 0.5000 0.5000 0.0000; neighbours 4 Tc at 2.01 Å
Volume 21.5 Å³ per formula unit, formation energy 9 kJ/mol

---

### CdBr2O4
Space group P2_1/c (No. 14), 14 atoms in the conventional cell
Cell: a = 3.576 Å, b = 9.372 Å, c = 7.321 Å, β = 116.37 °
Cd ×2 at 0.5000 0.5000 0.0000; neighbours 6 O at 2.28–2.30 Å
Br ×4 at 0.9357 0.1841 0.0012; neighbours 2 O at 1.71–1.75 Å
O ×4 at 0.9595 0.4166 0.3112; neighbours 1 Br at 1.71 Å, 1 Cd at 2.28 Å
O ×4 at 0.9201 0.1415 0.4110; neighbours 1 Br at 1.75 Å, 2 Cd at 2.30 Å
Volume 109.9 Å³ per formula unit, formation energy -156 kJ/mol

---

### SrBrCl
Space group F-43m (No. 216), 12 atoms in the conventional cell
Cell: a = 7.132 Å
Sr ×4 at 0.5000 0.5000 0.0000; neighbours 4 Cl at 3.09 Å, 6 Br at 3.57 Å
Br ×4 at 0.0000 0.5000 0.0000; neighbours 6 Sr at 3.57 Å
Cl ×4 at 0.2500 0.2500 0.2500; neighbours 4 Sr at 3.09 Å
Volume 90.7 Å³ per formula unit, formation energy -631 kJ/mol

---

### Sr2Cu3AlO7
Space group Fmm2 (No. 42), 104 atoms in the conventional cell
Cell: a = 7.506 Å, b = 22.111 Å, c = 7.287 Å
Sr ×8 at 0.5000 0.4056 0.2321; neighbours 10 O at 2.55–3.27 Å
Sr ×8 at 0.5000 0.5946 0.7307; neighbours 10 O at 2.57–3.23 Å
Al ×8 at 0.0000 0.2507 0.2347; neighbours 4 O at 1.81 Å
Cu ×8 at 0.2495 0.5000 0.4773; neighbours 4 O at 1.84–1.89 Å
Cu ×16 at 0.7500 0.3140 0.4832; neighbours 5 O at 1.91–2.27 Å
O ×4 at 0.5000 0.5000 0.4481; neighbours 2 Cu at 1.89 Å, 4 Sr at 2.62–2.94 Å
O ×4 at 0.5000 0.5000 0.9440; neighbours 2 Cu at 1.89 Å, 4 Sr at 2.61–2.96 Å
O ×8 at 0.5000 0.3068 0.4122; neighbours 1 Al at 1.81 Å, 2 Cu at 1.95 Å, 2 Sr at 2.55–3.18 Å
O ×16 at 0.6774 0.6940 0.7332; neighbours 1 Al at 1.81 Å, 2 Cu at 1.91 Å, 2 Sr at 2.57–3.27 Å
O ×8 at 0.5000 0.3050 0.0522; neighbours 1 Al at 1.81 Å, 2 Cu at 1.95 Å, 2 Sr at 2.58–3.23 Å
O ×16 at 0.2494 0.4166 0.4861; neighbours 2 Cu at 1.84–2.27 Å, 4 Sr at 2.60–2.65 Å
Volume 151.2 Å³ per formula unit, formation energy -2482 kJ/mol

---

### BaYF5
Space group C2/c (No. 15), 28 atoms in the conventional cell
Cell: a = 10.237 Å, b = 7.377 Å, c = 8.582 Å, β = 115.01 °
Ba ×4 at 0.0000 0.5408 0.7500; neighbours 7 F at 2.52–2.84 Å
Y ×4 at 0.5000 0.5000 0.5000; neighbours 6 F at 2.12–2.21 Å
F ×8 at 0.7287 0.5139 0.6170; neighbours 1 Y at 2.12 Å, 1 Ba at 2.52 Å
F ×8 at 0.0062 0.2927 0.9725; neighbours 1 Y at 2.18 Å, 2 Ba at 2.63–2.70 Å
F ×4 at 0.0000 0.9255 0.7500; neighbours 2 Y at 2.21 Å, 1 Ba at 2.84 Å
Volume 146.8 Å³ per formula unit, formation energy -2874 kJ/mol

---

### Np2H2SeO10
Space group P2_1/c (No. 14), 60 atoms in the conventional cell
Cell: a = 10.265 Å, b = 5.881 Å, c = 13.157 Å, β = 94.28 °
Np ×4 at 0.6035 0.2140 0.1801; neighbours 7 O at 1.82–2.45 Å
Np ×4 at 0.8916 0.7221 0.1652; neighbours 7 O at 1.83–2.52 Å
H ×4 at 0.5422 0.3031 0.4551; neighbours 1 O at 0.96 Å
H ×4 at 0.6903 0.3514 0.4585; neighbours 1 O at 0.97 Å
Se ×4 at 0.7362 0.9022 0.3960; neighbours 4 O at 1.62–1.65 Å
O ×4 at 0.5182 0.9435 0.2040; neighbours 2 Np at 1.85–2.45 Å
O ×4 at 0.5865 0.8404 0.4218; neighbours 1 Se at 1.64 Å, 1 Np at 2.40 Å
O ×4 at 0.6149 0.3594 0.4985; neighbours 2 H at 0.96 Å, 1 Np at 2.44 Å
O ×4 at 0.6921 0.4767 0.1614; neighbours 2 Np at 1.82–2.50 Å
O ×4 at 0.7855 0.9684 0.1393; neighbours 2 Np at 1.83–2.45 Å
O ×4 at 0.7926 0.7027 0.3246; neighbours 1 Se at 1.64 Å, 1 Np at 2.40 Å
O ×4 at 0.8290 0.5636 0.9997; neighbours 1 Se at 1.62 Å, 1 Np at 2.41 Å
O ×4 at 0.0206 0.9628 0.2952; neighbours 2 Np at 1.83–2.52 Å
O ×4 at 0.0216 0.8378 0.0926; neighbours 1 Np at 1.83 Å
O ×4 at 0.2703 0.6472 0.1654; neighbours 1 Se at 1.65 Å, 1 Np at 2.36 Å
Volume 198.0 Å³ per formula unit, formation energy -2778 kJ/mol

---

### Hf2MoIr
Space group Fm-3m (No. 225), 16 atoms in the conventional cell
Cell: a = 6.512 Å
Hf ×8 at 0.7500 0.7500 0.7500; neighbours 4 Mo at 2.82 Å, 4 Ir at 2.82 Å, 6 Hf at 3.26 Å
Mo ×4 at 0.5000 0.5000 0.5000; neighbours 8 Hf at 2.82 Å, 6 Ir at 3.26 Å
Ir ×4 at 0.0000 0.0000 0.0000; neighbours 8 Hf at 2.82 Å, 6 Mo at 3.26 Å
Volume 69.0 Å³ per formula unit, formation energy -235 kJ/mol